# Polymorphs of NiCl2O4 (computed, from a machine-learned potential, ±5 kJ/mol)

A) P1, 130.4 Å³ per formula unit, relative energy 0.0 kJ/mol; a = 6.729 Å, b = 7.284 Å, c = 10.759 Å, α = 96.9 °, β = 92.1 °, γ = 94.2 °
   Ni: 2 to 3 O at 1.64–2.08 Å, 2 to 3 Cl at 2.13–2.41 Å
   Cl: 1 to 2 Ni at 2.13–2.41 Å, 0 to 1 O at 1.59–1.69 Å
   O: 0 to 2 O at 1.21–1.43 Å, 0 to 1 Cl at 1.59–1.69 Å, 0 to 2 Ni at 1.64–2.08 Å

B) P1, 148.0 Å³ per formula unit, relative energy 69.4 kJ/mol; a = 5.767 Å, b = 6.304 Å, c = 12.514 Å, α = 78.3 °, β = 86.2 °, γ = 86.5 °
   Ni: 1 to 4 Cl at 2.07–2.31 Å, 0 to 2 O at 1.62–1.77 Å
   Cl: 0 to 2 Ni at 2.07–2.31 Å, 0 to 1 O at 1.64 Å
   O: 0 to 1 O at 1.21 Å, 0 to 1 Ni at 1.62–1.77 Å, 0 to 1 Cl at 1.64 Å